# Crystal structures (calculated, from a machine-learned potential, ±0.05 eV per atom)

Sm2CoGe2
Space group C2/m (No. 12), 20 atoms in the conventional cell
Cell: a = 10.715 Å, b = 4.235 Å, c = 10.281 Å, β = 119.00 °
Sm ×4 at 0.8135 0.0000 0.8939
Sm ×4 at 0.4989 0.5000 0.6702
Co ×4 at 0.2250 0.5000 0.3752
Ge ×4 at 0.5071 0.0000 0.8727
Ge ×4 at 0.6538 0.0000 0.5682
Volume 102.0 Å³ per formula unit, formation energy -4.07 eV per formula unit

Na2AgTaF6
Space group Fm-3m (No. 225), 40 atoms in the conventional cell
Cell: a = 9.756 Å
Na ×8 at 0.2500 0.7500 0.2500
Ta ×4 at 0.0000 0.0000 0.0000
Ag ×4 at 0.5000 0.0000 0.0000
F ×24 at 0.1945 0.0000 0.0000
Volume 232.1 Å³ per formula unit, formation energy -22.73 eV per formula unit

Li3CrF6
Space group P-4n2 (No. 118), 20 atoms in the conventional cell
Cell: a = 4.722 Å, c = 8.679 Å
Li ×4 at 0.5000 0.0000 0.5999
Li ×2 at 0.0000 0.0000 0.0000
Cr ×2 at 0.5000 0.0000 0.2500
F ×8 at 0.3162 0.7965 0.4122
F ×4 at 0.2860 0.7860 0.7500
Volume 96.7 Å³ per formula unit, formation energy -31.11 eV per formula unit

Co3O2F4
Space group P2_1/c (No. 14), 18 atoms in the conventional cell
Cell: a = 4.551 Å, b = 4.578 Å, c = 10.245 Å, β = 115.94 °
Co ×2 at 0.5000 0.5000 0.0000
Co ×4 at 0.2116 0.5347 0.6735
O ×4 at 0.5326 0.1840 0.3351
F ×4 at 0.8804 0.2238 0.6680
F ×4 at 0.1948 0.1893 0.0002
Volume 96.0 Å³ per formula unit, formation energy -16.14 eV per formula unit

SrCo2As2
Space group I4/mmm (No. 139), 10 atoms in the conventional cell
Cell: a = 3.880 Å, c = 11.986 Å
Sr ×2 at 0.0000 0.0000 0.0000
Co ×4 at 0.5000 0.0000 0.7500
As ×4 at 0.5000 0.5000 0.8585
Volume 90.2 Å³ per formula unit, formation energy -3.43 eV per formula unit
Same arrangement of atoms: BaMn2Sb2, SrCr2As2

MgHoSn2O6
Space group P1 (No. 1), 20 atoms in the conventional cell
Cell: a = 5.557 Å, b = 5.773 Å, c = 7.655 Å, α = 90.55 °, β = 92.69 °, γ = 90.72 °
Ho ×1 at 0.0006 0.6696 0.9829
Ho ×1 at 0.5650 0.3278 0.5129
Mg ×1 at 0.5262 0.3193 0.9728
Mg ×1 at 0.9887 0.7669 0.5075
Sn ×1 at 0.0304 0.2332 0.7128
Sn ×1 at 0.0337 0.2252 0.2486
Sn ×1 at 0.4997 0.7586 0.2563
Sn ×1 at 0.4670 0.7912 0.7509
O ×1 at 0.2112 0.1529 0.4712
O ×1 at 0.1240 0.9003 0.7724
O ×1 at 0.1974 0.9247 0.1610
O ×1 at 0.2848 0.4816 0.8173
O ×1 at 0.3334 0.4326 0.1823
O ×1 at 0.3544 0.6838 0.4905
O ×1 at 0.6164 0.7506 0.0113
O ×1 at 0.7392 0.0143 0.3553
O ×1 at 0.5505 0.1211 0.7553
O ×1 at 0.7610 0.6234 0.6919
O ×1 at 0.8265 0.5299 0.3315
O ×1 at 0.8813 0.2929 0.0154
Volume 122.6 Å³ per formula unit, formation energy -24.95 eV per formula unit

SmGaSi
Space group I4_1md (No. 109), 12 atoms in the conventional cell
Cell: a = 4.131 Å, c = 14.188 Å
Sm ×4 at 0.0000 0.5000 0.8750
Ga ×4 at 0.0000 0.0000 0.2081
Si ×4 at 0.5000 0.0000 0.7919
Volume 60.5 Å³ per formula unit, formation energy -2.29 eV per formula unit
Same arrangement of atoms: LaPtSi, CeGaSi, DyAlSi, ThNiSi

AlPO5
Space group C2/c (No. 15), 56 atoms in the conventional cell
Cell: a = 6.703 Å, b = 7.273 Å, c = 14.669 Å, β = 100.57 °
Al ×4 at 0.5000 0.8895 0.7500
Al ×4 at 0.0000 0.0000 0.5000
P ×8 at 0.6870 0.1505 0.6238
O ×8 at 0.2868 0.7575 0.7101
O ×8 at 0.5321 0.0187 0.6540
O ×8 at 0.8457 0.0358 0.5878
O ×8 at 0.5750 0.2778 0.5506
O ×8 at 0.1927 0.1543 0.5913
Volume 87.9 Å³ per formula unit, formation energy -15.11 eV per formula unit

---

# Crystal structures (±6 kJ/mol per atom)

K3PrF6
Space group Fm-3m (No. 225), 40 atoms in the conventional cell
Cell: a = 9.447 Å
K ×8 at 0.7500 0.2500 0.7500; neighbours 12 F at 3.34 Å
K ×4 at 0.0000 0.0000 0.0000; neighbours 6 F at 2.47 Å
Pr ×4 at 0.0000 0.5000 0.0000; neighbours 6 F at 2.25 Å
F ×24 at 0.7381 0.0000 0.0000; neighbours 1 Pr at 2.25 Å, 5 K at 2.47–3.34 Å
Volume 210.8 Å³ per formula unit, formation energy -3268 kJ/mol
Same arrangement of atoms: K3DyF6, K3InCl6, K3LaCl6, Rb3SbI6

Li9Mn3N4
Space group C2/m (No. 12), 32 atoms in the conventional cell
Cell: a = 10.015 Å, b = 3.666 Å, c = 10.032 Å, β = 101.35 °
Li ×4 at 0.5426 0.0000 0.2968; neighbours 3 N at 2.10–2.15 Å
Li ×4 at 0.7919 0.0000 0.0436; neighbours 3 N at 2.11–2.14 Å
Li ×4 at 0.5410 0.5000 0.7898; neighbours 3 N at 2.11 Å
Li ×4 at 0.7763 0.5000 0.5515; neighbours 3 N at 2.08–2.14 Å
Li ×2 at 0.0000 0.0000 0.5000; neighbours 2 N at 1.95 Å
Mn ×4 at 0.7414 0.5000 0.2431; neighbours 2 N at 1.92–1.94 Å
Mn ×2 at 0.0000 0.5000 0.0000; neighbours 2 N at 1.95 Å
N ×4 at 0.8748 0.5000 0.1261; neighbours 2 Mn at 1.94 Å, 6 Li at 2.11–2.15 Å
N ×4 at 0.8737 0.0000 0.6251; neighbours 1 Mn at 1.92 Å, 7 Li at 1.95–2.14 Å
Volume 180.6 Å³ per formula unit, formation energy -637 kJ/mol

CdTb2S4
Space group I-42d (No. 122), 28 atoms in the conventional cell
Cell: a = 8.226 Å, c = 8.531 Å
Tb ×8 at 0.1386 0.7500 0.1250; neighbours 8 S at 2.70–3.15 Å
Cd ×4 at 0.5000 0.0000 0.2500; neighbours 4 S at 2.65 Å
S ×16 at 0.9317 0.3077 0.4349; neighbours 1 Cd at 2.65 Å, 4 Tb at 2.70–3.15 Å
Volume 144.3 Å³ per formula unit, formation energy -1258 kJ/mol
Same arrangement of atoms: MgCe2Se4, MgPr2Se4, MgCe2S4, CdPr2Se4

Rh3Te4
Space group C2/m (No. 12), 14 atoms in the conventional cell
Cell: a = 12.817 Å, b = 3.962 Å, c = 6.788 Å, β = 119.40 °
Te ×4 at 0.6182 0.5000 0.4542; neighbours 4 Rh at 2.60–2.69 Å
Te ×4 at 0.8655 0.5000 0.0203; neighbours 5 Rh at 2.66–2.75 Å
Rh ×4 at 0.7646 0.5000 0.2812; neighbours 6 Te at 2.60–2.75 Å, 1 Rh at 2.96 Å
Rh ×2 at 0.5000 0.5000 0.0000; neighbours 6 Te at 2.67 Å, 2 Rh at 2.96 Å
Volume 150.1 Å³ per formula unit, formation energy -287 kJ/mol

Ca2MnAl2HSi3O13
Space group P2_1/m (No. 11), 44 atoms in the conventional cell
Cell: a = 8.803 Å, b = 5.670 Å, c = 10.093 Å, β = 115.48 °
Ca ×2 at 0.7452 0.2500 0.8480; neighbours 10 O at 2.30–3.12 Å
Ca ×2 at 0.9021 0.2500 0.5711; neighbours 10 O at 2.24–3.01 Å
Mn ×2 at 0.2048 0.7500 0.7786; neighbours 6 O at 1.86–2.27 Å
Al ×2 at 0.5000 0.5000 0.0000; neighbours 6 O at 1.86–1.95 Å
Al ×2 at 0.5000 0.5000 0.5000; neighbours 6 O at 1.84–1.93 Å
Si ×2 at 0.1596 0.2500 0.9542; neighbours 4 O at 1.57–1.65 Å
Si ×2 at 0.8168 0.7500 0.7261; neighbours 4 O at 1.60–1.64 Å
Si ×2 at 0.3140 0.2500 0.6808; neighbours 4 O at 1.62–1.67 Å
H ×2 at 0.4402 0.7500 0.6710; neighbours 1 O at 0.97 Å
O ×4 at 0.2698 0.4907 0.9670; neighbours 1 Si at 1.65 Å, 1 Al at 1.91 Å, 1 Mn at 2.27 Å, 1 Ca at 2.42 Å
O ×4 at 0.1925 0.4789 0.6431; neighbours 1 Si at 1.62 Å, 1 Mn at 2.03 Å, 2 Ca at 2.49–2.67 Å
O ×4 at 0.7029 0.5172 0.6644; neighbours 1 Si at 1.61 Å, 1 Al at 1.84 Å, 2 Ca at 2.30–2.77 Å
O ×2 at 0.4404 0.7500 0.8676; neighbours 2 Al at 1.86 Å, 1 Mn at 1.87 Å
O ×2 at 0.4562 0.2500 0.8556; neighbours 1 Si at 1.67 Å, 2 Al at 1.95 Å, 1 Ca at 2.58 Å
O ×2 at 0.4318 0.2500 0.5919; neighbours 1 Si at 1.64 Å, 2 Al at 1.93 Å, 1 Ca at 2.86 Å
O ×2 at 0.9872 0.2500 0.8144; neighbours 1 Si at 1.57 Å, 2 Ca at 2.24–2.30 Å
O ×2 at 0.9715 0.7500 0.6828; neighbours 1 Si at 1.60 Å, 1 Mn at 1.86 Å, 2 Ca at 3.01 Å
O ×2 at 0.8882 0.7500 0.9053; neighbours 2 Si at 1.64 Å, 3 Ca at 3.05–3.12 Å
O ×2 at 0.4114 0.7500 0.5668; neighbours 1 H at 0.97 Å, 2 Al at 1.88 Å, 1 Ca at 2.50 Å
Volume 227.4 Å³ per formula unit, formation energy -6618 kJ/mol

PaTi3
Space group Fm-3m (No. 225), 16 atoms in the conventional cell
Cell: a = 6.713 Å
Pa ×4 at 0.0000 0.5000 0.5000; neighbours 14 Ti at 2.91–3.36 Å, 12 Pa at 4.75 Å
Ti ×8 at 0.7500 0.2500 0.7500; neighbours 10 Ti at 2.91–3.36 Å, 4 Pa at 2.91 Å
Ti ×4 at 0.5000 0.5000 0.5000; neighbours 8 Ti at 2.91 Å, 6 Pa at 3.36 Å
Volume 75.6 Å³ per formula unit, formation energy 38 kJ/mol

RhH
Space group Fm-3m (No. 225), 8 atoms in the conventional cell
Cell: a = 3.996 Å
H ×4 at 0.0000 0.0000 0.0000; neighbours 6 Rh at 2.00 Å
Rh ×4 at 0.0000 0.5000 0.0000; neighbours 6 H at 2.00 Å
Volume 15.9 Å³ per formula unit, formation energy 19 kJ/mol
Same arrangement of atoms: PdN, FeN, NiCl, MgSe

LiNbO2F
Space group Cc (No. 9), 20 atoms in the conventional cell
Cell: a = 9.153 Å, b = 5.190 Å, c = 5.490 Å, β = 122.41 °
Li ×4 at 0.5285 0.2054 0.3193; neighbours 3 O at 1.94–2.16 Å, 1 F at 1.98 Å
Nb ×4 at 0.7427 0.7449 0.4803; neighbours 4 O at 1.91–2.13 Å, 2 F at 2.13 Å
O ×4 at 0.6645 0.9457 0.6813; neighbours 2 Nb at 1.91–2.13 Å, 2 Li at 1.94–2.16 Å
O ×4 at 0.8012 0.4253 0.7309; neighbours 2 Nb at 1.93–2.03 Å, 1 Li at 1.98 Å
F ×4 at 0.9911 0.9238 0.7222; neighbours 1 Li at 1.98 Å, 2 Nb at 2.13 Å
Volume 55.0 Å³ per formula unit, formation energy -1285 kJ/mol